Crystal structures (calculated, ±1.2 kcal/mol per atom)

K2NaYCl6
Space group Fm-3m (No. 225), 40 atoms in the conventional cell
Cell: a = 10.493 Å
K ×8 at 0.7500 0.2500 0.7500
Na ×4 at 0.0000 0.0000 0.0000
Y ×4 at 0.0000 0.5000 0.0000
Cl ×24 at 0.2472 0.5000 0.0000
Volume 288.8 Å³ per formula unit, formation energy -552 kcal/mol

---

Ag9Bi2O6
Space group P1 (No. 1), 68 atoms in the conventional cell
Cell: a = 7.931 Å, b = 8.040 Å, c = 18.135 Å, α = 91.57 °, β = 92.95 °, γ = 91.29 °
Ag: neighbours 1 to 4 O at 2.07–2.76 Å, 0 to 2 Ag at 2.67–2.72 Å
Bi: neighbours 3 to 5 O at 2.04–2.92 Å
O: neighbours 1 to 2 Bi at 2.04–2.92 Å, 2 to 4 Ag at 2.07–2.76 Å
Volume 288.5 Å³ per formula unit, formation energy -114 kcal/mol

---

MgLuVS4
Space group Imma (No. 74), 28 atoms in the conventional cell
Cell: a = 7.432 Å, b = 7.537 Å, c = 10.517 Å
Lu ×4 at 0.0000 0.0000 0.5000
Mg ×4 at 0.5000 0.7500 0.6266
V ×4 at 0.7500 0.2500 0.7500
S ×8 at 0.5000 0.0283 0.7488
S ×8 at 0.2461 0.2500 0.5168
Volume 147.3 Å³ per formula unit, formation energy -269 kcal/mol

---

NdFeGe2O7
Space group P2_1/c (No. 14), 44 atoms in the conventional cell
Cell: a = 7.187 Å, b = 6.603 Å, c = 12.915 Å, β = 117.22 °
Nd ×4 at 0.2623 0.3530 0.0243
Fe ×4 at 0.2897 0.3981 0.7682
Ge ×4 at 0.2828 0.6572 0.5379
Ge ×4 at 0.2036 0.9107 0.7781
O ×4 at 0.0654 0.3735 0.8065
O ×4 at 0.0881 0.8260 0.5154
O ×4 at 0.7152 0.6075 0.7810
O ×4 at 0.2455 0.9981 0.9185
O ×4 at 0.2916 0.4532 0.6242
O ×4 at 0.4903 0.8328 0.5751
O ×4 at 0.3490 0.6877 0.8138
Volume 136.3 Å³ per formula unit, formation energy -607 kcal/mol

---

VAu3
Space group P6_3/mmc (No. 194), 8 atoms in the conventional cell
Cell: a = 5.724 Å, c = 4.610 Å
V ×2 at 0.6667 0.3333 0.2500
Au ×6 at 0.3380 0.1690 0.7500
Volume 65.4 Å³ per formula unit, formation energy 2 kcal/mol

---

TaTeCl9
Space group P-1 (No. 2), 22 atoms in the conventional cell
Cell: a = 6.322 Å, b = 9.122 Å, c = 11.085 Å, α = 73.99 °, β = 74.09 °, γ = 88.54 °
Ta ×2 at 0.4293 0.7447 0.7013
Te ×2 at 0.1324 0.6719 0.1640
Cl ×2 at 0.3421 0.7554 0.5126
Cl ×2 at 0.5587 0.4914 0.6982
Cl ×2 at 0.2677 0.9660 0.7223
Cl ×2 at 0.0758 0.6102 0.8298
Cl ×2 at 0.5067 0.7002 0.9093
Cl ×2 at 0.7762 0.8530 0.6024
Cl ×2 at 0.8859 0.8044 0.0621
Cl ×2 at 0.9077 0.6384 0.3714
Cl ×2 at 0.3108 0.8906 0.1631
Volume 295.0 Å³ per formula unit, formation energy -289 kcal/mol

---

Sr2Cu3Pb2PrO8
Space group P2/m (No. 10), 16 atoms in the conventional cell
Cell: a = 3.854 Å, b = 3.819 Å, c = 15.730 Å, β = 90.76 °
Sr ×2 at 0.9860 0.0000 0.2771
Pr ×1 at 0.0000 0.0000 0.5000
Cu ×2 at 0.4939 0.5000 0.3903
Cu ×1 at 0.0000 0.0000 0.0000
Pb ×2 at 0.5080 0.5000 0.1115
O ×2 at 0.4948 0.0000 0.4028
O ×2 at 0.9945 0.5000 0.4018
O ×2 at 0.4845 0.5000 0.2468
O ×2 at 0.8965 0.0000 0.1153
Volume 231.5 Å³ per formula unit, formation energy -713 kcal/mol

---

EuIBr
Space group Pnma (No. 62), 12 atoms in the conventional cell
Cell: a = 8.313 Å, b = 4.776 Å, c = 9.616 Å
Eu ×4 at 0.2277 0.7500 0.6274
I ×4 at 0.9726 0.7500 0.1673
Br ×4 at 0.1440 0.2500 0.4348
Volume 95.4 Å³ per formula unit, formation energy -152 kcal/mol